# Crystal structures (computed, ±0.05 eV per atom)

VOF3
Space group P2_1/c (No. 14), 20 atoms in the conventional cell
Cell: a = 4.810 Å, b = 5.883 Å, c = 10.375 Å, β = 117.49 °
V ×4 at 0.2439 0.8201 0.4822; neighbours 1 O at 1.56 Å, 5 F at 1.73–2.30 Å
O ×4 at 0.7268 0.3550 0.6233; neighbours 1 V at 1.56 Å
F ×4 at 0.3268 0.3988 0.8982; neighbours 2 V at 1.91–1.99 Å
F ×4 at 0.8368 0.8951 0.3867; neighbours 2 V at 1.79–2.30 Å
F ×4 at 0.7629 0.1468 0.8850; neighbours 1 V at 1.73 Å
Volume 65.1 Å³ per formula unit, formation energy -13.36 eV per formula unit

---

Li2MnV3O8
Space group C2/m (No. 12), 28 atoms in the conventional cell
Cell: a = 10.026 Å, b = 5.827 Å, c = 5.792 Å, β = 124.85 °
Li ×4 at 0.3723 0.5000 0.1193; neighbours 4 O at 1.94–1.96 Å
Mn ×2 at 0.0000 0.5000 0.0000; neighbours 6 O at 1.92 Å
V ×4 at 0.2500 0.7500 0.5000; neighbours 6 O at 1.97–2.01 Å
V ×2 at 0.0000 0.5000 0.5000; neighbours 6 O at 1.91–1.96 Å
O ×4 at 0.2314 0.5000 0.7123; neighbours 3 V at 1.91–1.98 Å, 1 Li at 1.94 Å
O ×8 at 0.0060 0.7218 0.2508; neighbours 1 Mn at 1.92 Å, 1 Li at 1.96 Å, 2 V at 1.96–2.01 Å
O ×4 at 0.2338 0.5000 0.2559; neighbours 1 Mn at 1.93 Å, 1 Li at 1.95 Å, 2 V at 1.97 Å
Volume 138.8 Å³ per formula unit, formation energy -33.81 eV per formula unit

---

Sm2Fe12Ga5
Space group R-3m (No. 166), 57 atoms in the conventional cell
Cell: a = 8.644 Å, c = 12.688 Å
Sm ×6 at 0.3333 0.6667 0.3210; neighbours 15 Fe at 3.01–3.32 Å, 4 Ga at 3.16–3.37 Å, 1 Sm at 3.92 Å
Ga ×9 at 0.8333 0.1667 0.1667; neighbours 8 Fe at 2.50 Å, 2 Ga at 2.65 Å, 2 Sm at 3.37 Å
Ga ×6 at 0.3333 0.6667 0.5705; neighbours 4 Ga at 2.44–2.65 Å, 9 Fe at 2.73–2.92 Å, 1 Sm at 3.16 Å
Fe ×18 at 0.9737 0.6403 0.3333; neighbours 4 Ga at 2.50–2.92 Å, 7 Fe at 2.60–3.34 Å, 2 Sm at 3.01 Å
Fe ×18 at 0.1690 0.8310 0.1762; neighbours 6 Fe at 2.47–2.61 Å, 3 Ga at 2.52–2.73 Å, 3 Sm at 3.07–3.32 Å
Volume 273.7 Å³ per formula unit, formation energy -1.64 eV per formula unit

---

Sm2ZnSb3
Space group Cm (No. 8), 12 atoms in the conventional cell
Cell: a = 23.169 Å, b = 4.125 Å, c = 3.374 Å, β = 98.17 °
Sm ×2 at 0.7963 0.5000 0.4664; neighbours 8 Sb at 3.27–3.35 Å, 5 Sm at 3.37–4.12 Å, 2 Zn at 3.91 Å
Sm ×2 at 0.1211 0.0000 0.2850; neighbours 8 Sb at 3.22–3.34 Å, 5 Sm at 3.37–4.12 Å
Zn ×2 at 0.9504 0.5000 0.1185; neighbours 4 Sb at 2.64–2.69 Å, 2 Sm at 3.91 Å
Sb ×2 at 0.0419 0.5000 0.7076; neighbours 2 Zn at 2.69 Å, 4 Sm at 3.22 Å
Sb ×2 at 0.8788 0.0000 0.0475; neighbours 2 Zn at 2.64 Å, 4 Sm at 3.27 Å
Sb ×2 at 0.7085 0.0000 0.8750; neighbours 8 Sm at 3.33–3.35 Å
Volume 159.6 Å³ per formula unit, formation energy -4.47 eV per formula unit